Relaxed crystal structures (calculated, ±3 kJ/mol per atom)

MoW3Se4S4
Space group P3m1 (No. 156), 12 atoms in the conventional cell
Cell: a = 3.210 Å, c = 34.365 Å
Mo ×1 at 0.3333 0.6667 0.0965; neighbours 6 Se at 2.51 Å
W ×1 at 0.3333 0.6667 0.4708; neighbours 6 S at 2.42 Å
W ×1 at 0.6667 0.3333 0.2866; neighbours 6 Se at 2.51 Å
W ×1 at 0.6667 0.3333 0.6490; neighbours 6 S at 2.41 Å
Se ×1 at 0.3333 0.6667 0.3359; neighbours 3 W at 2.51 Å
Se ×1 at 0.6667 0.3333 0.0475; neighbours 3 Mo at 2.51 Å
Se ×1 at 0.6667 0.3333 0.1457; neighbours 3 Mo at 2.51 Å
Se ×1 at 0.3333 0.6667 0.2372; neighbours 3 W at 2.51 Å
S ×1 at 0.3333 0.6667 0.6941; neighbours 3 W at 2.41 Å
S ×1 at 0.6667 0.3333 0.4257; neighbours 3 W at 2.42 Å
S ×1 at 0.6667 0.3333 0.5159; neighbours 3 W at 2.42 Å
S ×1 at 0.3333 0.6667 0.6039; neighbours 3 W at 2.42 Å
Volume 306.6 Å³ per formula unit, formation energy -887 kJ/mol

---

MoW3Se4S4
Space group P3m1 (No. 156), 12 atoms in the conventional cell
Cell: a = 3.210 Å, c = 33.758 Å
Mo ×1 at 0.0000 0.0000 0.0977; neighbours 6 Se at 2.51 Å
W ×1 at 0.0000 0.0000 0.4663; neighbours 6 S at 2.42 Å
W ×1 at 0.3333 0.6667 0.2850; neighbours 6 S at 2.42 Å
W ×1 at 0.3333 0.6667 0.6540; neighbours 6 Se at 2.51 Å
Se ×1 at 0.0000 0.0000 0.7042; neighbours 3 W at 2.51 Å
Se ×1 at 0.3333 0.6667 0.0477; neighbours 3 Mo at 2.51 Å
Se ×1 at 0.3333 0.6667 0.1477; neighbours 3 Mo at 2.51 Å
Se ×1 at 0.0000 0.0000 0.6037; neighbours 3 W at 2.51 Å
S ×1 at 0.0000 0.0000 0.3309; neighbours 3 W at 2.42 Å
S ×1 at 0.3333 0.6667 0.4204; neighbours 3 W at 2.42 Å
S ×1 at 0.3333 0.6667 0.5122; neighbours 3 W at 2.42 Å
S ×1 at 0.0000 0.0000 0.2391; neighbours 3 W at 2.42 Å
Volume 301.2 Å³ per formula unit, formation energy -886 kJ/mol

---

MoWSeS3
Space group P3m1 (No. 156), 12 atoms in the conventional cell
Cell: a = 3.180 Å, c = 33.833 Å
Mo ×1 at 0.3333 0.6667 0.0960; neighbours 6 S at 2.40 Å
Mo ×1 at 0.3333 0.6667 0.4711; neighbours 6 S at 2.40 Å
W ×1 at 0.6667 0.3333 0.2835; neighbours 6 Se at 2.51 Å
W ×1 at 0.6667 0.3333 0.6523; neighbours 6 S at 2.41 Å
Se ×1 at 0.3333 0.6667 0.3340; neighbours 3 W at 2.51 Å
Se ×1 at 0.3333 0.6667 0.2331; neighbours 3 W at 2.51 Å
S ×1 at 0.3333 0.6667 0.6984; neighbours 3 W at 2.41 Å
S ×1 at 0.6667 0.3333 0.0501; neighbours 3 Mo at 2.40 Å
S ×1 at 0.6667 0.3333 0.4252; neighbours 3 Mo at 2.40 Å
S ×1 at 0.6667 0.3333 0.1419; neighbours 3 Mo at 2.41 Å
S ×1 at 0.6667 0.3333 0.5170; neighbours 3 Mo at 2.40 Å
S ×1 at 0.3333 0.6667 0.6062; neighbours 3 W at 2.41 Å
Volume 148.2 Å³ per formula unit, formation energy -483 kJ/mol

---

Relaxed crystal structures (±0.03 eV/atom)

Mo3WSe2S6
Space group P3m1 (No. 156), 12 atoms in the conventional cell
Cell: a = 3.178 Å, c = 33.780 Å
Mo ×1 at 0.0000 0.0000 0.0962; neighbours 6 S at 2.40 Å
Mo ×1 at 0.0000 0.0000 0.4708; neighbours 6 S at 2.40 Å
Mo ×1 at 0.3333 0.6667 0.2836; neighbours 6 Se at 2.50 Å
W ×1 at 0.3333 0.6667 0.6524; neighbours 6 S at 2.41 Å
Se ×1 at 0.0000 0.0000 0.3339; neighbours 3 Mo at 2.50 Å
Se ×1 at 0.0000 0.0000 0.2333; neighbours 3 Mo at 2.50 Å
S ×1 at 0.0000 0.0000 0.6985; neighbours 3 W at 2.41 Å
S ×1 at 0.3333 0.6667 0.0503; neighbours 3 Mo at 2.40 Å
S ×1 at 0.3333 0.6667 0.4248; neighbours 3 Mo at 2.40 Å
S ×1 at 0.3333 0.6667 0.1422; neighbours 3 Mo at 2.41 Å
S ×1 at 0.3333 0.6667 0.5167; neighbours 3 Mo at 2.40 Å
S ×1 at 0.0000 0.0000 0.6062; neighbours 3 W at 2.41 Å
Volume 295.5 Å³ per formula unit, formation energy -0.867 eV/atom

MoWSe2S2
Space group P3m1 (No. 156), 12 atoms in the conventional cell
Cell: a = 3.210 Å, c = 34.087 Å
Mo ×1 at 0.3333 0.6667 0.0977; neighbours 6 S at 2.41 Å
Mo ×1 at 0.6667 0.3333 0.6539; neighbours 6 Se at 2.51 Å
W ×1 at 0.3333 0.6667 0.4685; neighbours 6 S at 2.42 Å
W ×1 at 0.6667 0.3333 0.2828; neighbours 6 Se at 2.51 Å
Se ×1 at 0.3333 0.6667 0.3325; neighbours 3 W at 2.51 Å
Se ×1 at 0.3333 0.6667 0.7034; neighbours 3 Mo at 2.51 Å
Se ×1 at 0.3333 0.6667 0.2330; neighbours 3 W at 2.51 Å
Se ×1 at 0.3333 0.6667 0.6044; neighbours 3 Mo at 2.51 Å
S ×1 at 0.6667 0.3333 0.0525; neighbours 3 Mo at 2.41 Å
S ×1 at 0.6667 0.3333 0.4230; neighbours 3 W at 2.42 Å
S ×1 at 0.6667 0.3333 0.1430; neighbours 3 Mo at 2.41 Å
S ×1 at 0.6667 0.3333 0.5140; neighbours 3 W at 2.42 Å
Volume 152.1 Å³ per formula unit, formation energy -0.781 eV/atom

Sn2Mo15S19
Space group P-1 (No. 2), 72 atoms in the conventional cell
Cell: a = 9.151 Å, b = 9.226 Å, c = 18.929 Å, α = 89.87 °, β = 89.72 °, γ = 60.33 °
Sn ×2 at 0.3203 0.3211 0.6026; neighbours 7 S at 2.62–3.30 Å
Sn ×2 at 0.6441 0.6925 0.1026; neighbours 7 S at 2.62–3.27 Å
Mo ×2 at 0.1764 0.9791 0.5605; neighbours 5 S at 2.39–2.49 Å, 4 Mo at 2.61–2.76 Å
Mo ×2 at 0.8426 0.1744 0.5616; neighbours 5 S at 2.38–2.51 Å, 4 Mo at 2.62–2.76 Å
Mo ×2 at 0.9798 0.8485 0.5585; neighbours 5 S at 2.44–2.51 Å, 4 Mo at 2.61–2.73 Å
Mo ×2 at 0.8285 0.0198 0.0583; neighbours 5 S at 2.44–2.50 Å, 4 Mo at 2.60–2.73 Å
Mo ×2 at 0.1558 0.8240 0.0613; neighbours 5 S at 2.38–2.49 Å, 4 Mo at 2.62–2.77 Å
Mo ×2 at 0.0179 0.1571 0.0609; neighbours 5 S at 2.39–2.52 Å, 4 Mo at 2.60–2.77 Å
Mo ×2 at 0.4910 0.6825 0.6329; neighbours 5 S at 2.40–2.57 Å, 4 Mo at 2.66–2.72 Å
Mo ×2 at 0.8237 0.4926 0.6329; neighbours 5 S at 2.40–2.57 Å, 4 Mo at 2.65–2.71 Å
Mo ×2 at 0.6847 0.8223 0.6328; neighbours 5 S at 2.40–2.57 Å, 4 Mo at 2.65–2.71 Å
Mo ×2 at 0.5078 0.3182 0.1326; neighbours 5 S at 2.40–2.57 Å, 4 Mo at 2.65–2.71 Å
Mo ×2 at 0.1741 0.5092 0.1329; neighbours 5 S at 2.40–2.57 Å, 4 Mo at 2.65–2.72 Å
Mo ×2 at 0.3147 0.1794 0.1334; neighbours 5 S at 2.40–2.57 Å, 4 Mo at 2.65–2.70 Å
Mo ×2 at 0.5067 0.8392 0.7504; neighbours 4 S at 2.42–2.46 Å, 6 Mo at 2.68–2.71 Å
Mo ×2 at 0.6522 0.5052 0.7501; neighbours 4 S at 2.41–2.46 Å, 6 Mo at 2.68–2.72 Å
Mo ×2 at 0.8436 0.6517 0.7494; neighbours 4 S at 2.42–2.46 Å, 6 Mo at 2.68–2.72 Å
S ×2 at 0.9991 0.0041 0.6586; neighbours 3 Mo at 2.38–2.44 Å
S ×2 at 0.0053 0.9992 0.1585; neighbours 3 Mo at 2.38–2.44 Å
S ×2 at 0.3329 0.3351 0.0353; neighbours 3 Mo at 2.40 Å, 1 Sn at 2.62 Å
S ×2 at 0.6677 0.6651 0.5352; neighbours 3 Mo at 2.40 Å, 1 Sn at 2.62 Å
S ×2 at 0.3454 0.6918 0.7505; neighbours 4 Mo at 2.45–2.57 Å
S ×2 at 0.9612 0.3470 0.7496; neighbours 4 Mo at 2.46–2.57 Å
S ×2 at 0.6955 0.9578 0.7498; neighbours 4 Mo at 2.45–2.57 Å
S ×2 at 0.2857 0.6764 0.5475; neighbours 4 Mo at 2.44–2.51 Å, 1 Sn at 3.30 Å
S ×2 at 0.0448 0.2830 0.5507; neighbours 4 Mo at 2.45–2.52 Å, 1 Sn at 2.89 Å
S ×2 at 0.6695 0.0437 0.5490; neighbours 4 Mo at 2.43–2.53 Å, 1 Sn at 3.11 Å
S ×2 at 0.7159 0.3270 0.0476; neighbours 4 Mo at 2.42–2.52 Å, 1 Sn at 3.27 Å
S ×2 at 0.9591 0.7149 0.0490; neighbours 4 Mo at 2.45–2.51 Å, 1 Sn at 3.15 Å
S ×2 at 0.3289 0.9574 0.0507; neighbours 4 Mo at 2.45–2.53 Å, 1 Sn at 2.88 Å
S ×2 at 0.3794 0.9925 0.6435; neighbours 4 Mo at 2.42–2.52 Å, 1 Sn at 2.91 Å
S ×2 at 0.6241 0.3801 0.6427; neighbours 4 Mo at 2.42–2.51 Å, 1 Sn at 3.18 Å
S ×2 at 0.9964 0.6280 0.6411; neighbours 4 Mo at 2.42–2.51 Å, 1 Sn at 3.00 Å
S ×2 at 0.6222 0.0079 0.1420; neighbours 4 Mo at 2.42–2.52 Å, 1 Sn at 2.92 Å
S ×2 at 0.3751 0.6209 0.1425; neighbours 4 Mo at 2.41–2.52 Å, 1 Sn at 2.94 Å
S ×2 at 0.0037 0.3742 0.1429; neighbours 4 Mo at 2.42–2.51 Å, 1 Sn at 3.24 Å
Volume 694.3 Å³ per formula unit, formation energy -0.682 eV/atom

SnMo6S8
Space group R-3 (No. 148), 45 atoms in the conventional cell
Cell: a = 9.093 Å, c = 11.381 Å
Sn ×3 at 0.0000 0.0000 0.0000; neighbours 8 S at 2.74–3.04 Å
Mo ×18 at 0.3502 0.5064 0.0676; neighbours 5 S at 2.39–2.54 Å, 4 Mo at 2.67–2.73 Å
S ×6 at 0.3333 0.6667 0.9074; neighbours 3 Mo at 2.39 Å, 1 Sn at 2.74 Å
S ×18 at 0.2937 0.9575 0.0834; neighbours 4 Mo at 2.43–2.54 Å, 1 Sn at 3.04 Å
Volume 271.6 Å³ per formula unit, formation energy -0.728 eV/atom